Relaxed crystal structures (calculated, machine-learned potential, ±0.05 eV/atom)

CuO
Space group Cmcm (No. 63), 8 atoms in the conventional cell
Cell: a = 3.889 Å, b = 5.321 Å, c = 3.912 Å
Cu ×4 at 0.0000 0.2278 0.7500
O ×4 at 0.0000 0.2378 0.2500
Volume 20.2 Å³ per formula unit, formation energy -0.722 eV/atom

---

OsZn3
Space group I4/mmm (No. 139), 8 atoms in the conventional cell
Cell: a = 3.637 Å, c = 8.318 Å
Zn ×4 at 0.5000 0.0000 0.7500
Zn ×2 at 0.0000 0.0000 0.5000
Os ×2 at 0.0000 0.0000 0.0000
Volume 55.0 Å³ per formula unit, formation energy 0.085 eV/atom

---

V8O15
Space group P-1 (No. 2), 46 atoms in the conventional cell
Cell: a = 5.417 Å, b = 6.969 Å, c = 13.235 Å, α = 101.10 °, β = 96.56 °, γ = 107.86 °
V ×2 at 0.8758 0.0322 0.1884
V ×2 at 0.7678 0.2717 0.9547
V ×2 at 0.8352 0.8814 0.5561
V ×2 at 0.8236 0.3944 0.5693
V ×2 at 0.2232 0.2273 0.0529
V ×2 at 0.5391 0.3245 0.3147
V ×2 at 0.5011 0.1863 0.6943
V ×2 at 0.1377 0.4640 0.8257
O ×2 at 0.2764 0.8750 0.3861
O ×2 at 0.5737 0.4500 0.6581
O ×2 at 0.9251 0.6574 0.5252
O ×2 at 0.2240 0.6813 0.1796
O ×2 at 0.8129 0.5616 0.0206
O ×2 at 0.0891 0.7408 0.8929
O ×2 at 0.7542 0.7686 0.2194
O ×2 at 0.1413 0.1460 0.2880
O ×2 at 0.0816 0.9502 0.0809
O ×2 at 0.5361 0.2776 0.4472
O ×2 at 0.4782 0.3472 0.1550
O ×2 at 0.1943 0.0693 0.5762
O ×2 at 0.1167 0.5162 0.6854
O ×2 at 0.3992 0.9259 0.7426
O ×2 at 0.5599 0.8500 0.0478
Volume 229.3 Å³ per formula unit, formation energy -2.509 eV/atom

---

Pb3Tb2Sn3S12
Space group Pmc2_1 (No. 26), 40 atoms in the conventional cell
Cell: a = 3.875 Å, b = 20.157 Å, c = 11.486 Å
Tb ×2 at 0.5000 0.5880 0.6447
Tb ×2 at 0.5000 0.1064 0.8271
Sn ×2 at 0.0000 0.2498 0.0025
Sn ×2 at 0.0000 0.0904 0.5198
Sn ×2 at 0.0000 0.5717 0.9923
Pb ×2 at 0.5000 0.2622 0.4059
Pb ×2 at 0.5000 0.0859 0.2076
Pb ×2 at 0.5000 0.3775 0.7693
S ×2 at 0.0000 0.1249 0.9963
S ×2 at 0.0000 0.3731 0.9787
S ×2 at 0.0000 0.4895 0.6831
S ×2 at 0.5000 0.7392 0.6465
S ×2 at 0.5000 0.2438 0.8500
S ×2 at 0.5000 0.1611 0.6013
S ×2 at 0.5000 0.0197 0.4365
S ×2 at 0.5000 0.5054 0.9352
S ×2 at 0.0000 0.1598 0.3384
S ×2 at 0.0000 0.0313 0.7120
S ×2 at 0.0000 0.6380 0.8046
S ×2 at 0.0000 0.3237 0.5975
Volume 448.6 Å³ per formula unit, formation energy -0.989 eV/atom

---

Fe10OF19
Space group P1 (No. 1), 30 atoms in the conventional cell
Cell: a = 4.673 Å, b = 5.695 Å, c = 13.523 Å, α = 81.23 °, β = 89.82 °, γ = 89.69 °
Fe ×1 at 0.5112 0.4907 0.9967
Fe ×1 at 0.4979 0.2986 0.6019
Fe ×1 at 0.5040 0.8936 0.8006
Fe ×1 at 0.5013 0.7009 0.3993
Fe ×1 at 0.4991 0.1062 0.2002
Fe ×1 at 0.0015 0.7950 0.6008
Fe ×1 at 0.0062 0.6059 0.1951
Fe ×1 at 0.9859 0.3949 0.8083
Fe ×1 at 0.9985 0.2037 0.4004
Fe ×1 at 0.9811 0.0247 0.9964
O ×1 at 0.8035 0.2986 0.9457
F ×1 at 0.8012 0.7136 0.7397
F ×1 at 0.8044 0.9328 0.1328
F ×1 at 0.8058 0.5260 0.3378
F ×1 at 0.7992 0.1172 0.5399
F ×1 at 0.7137 0.8136 0.9400
F ×1 at 0.6989 0.6175 0.5397
F ×1 at 0.7004 0.0226 0.3385
F ×1 at 0.6894 0.4311 0.1426
F ×1 at 0.7023 0.2111 0.7401
F ×1 at 0.3001 0.9763 0.6612
F ×1 at 0.3045 0.7837 0.2573
F ×1 at 0.3039 0.5765 0.8585
F ×1 at 0.2904 0.1782 0.0632
F ×1 at 0.3018 0.3814 0.4603
F ×1 at 0.2062 0.0631 0.8681
F ×1 at 0.1994 0.7026 0.0522
F ×1 at 0.1983 0.8808 0.4595
F ×1 at 0.1945 0.4739 0.6636
F ×1 at 0.1954 0.2852 0.2597
Volume 355.7 Å³ per formula unit, formation energy -2.415 eV/atom

---

SnP2O6
Space group Pbca (No. 61), 72 atoms in the conventional cell
Cell: a = 7.305 Å, b = 9.127 Å, c = 16.303 Å
Sn ×8 at 0.4545 0.5047 0.6854
P ×8 at 0.6130 0.7019 0.9214
P ×8 at 0.7285 0.7433 0.0887
O ×8 at 0.6898 0.6104 0.8547
O ×8 at 0.2729 0.6397 0.3444
O ×8 at 0.6979 0.6524 0.0062
O ×8 at 0.6298 0.6352 0.4133
O ×8 at 0.4031 0.6588 0.9329
O ×8 at 0.5700 0.6548 0.5983
Volume 135.9 Å³ per formula unit, formation energy -2.237 eV/atom

---

LaCo2Zn
Space group P6_3/mmc (No. 194), 24 atoms in the conventional cell
Cell: a = 5.231 Å, c = 16.923 Å
La ×4 at 0.3333 0.6667 0.5458
La ×2 at 0.3333 0.6667 0.7500
Zn ×2 at 0.0000 0.0000 0.2500
Zn ×2 at 0.3333 0.6667 0.2500
Zn ×2 at 0.0000 0.0000 0.0000
Co ×12 at 0.1666 0.3333 0.1288
Volume 66.8 Å³ per formula unit, formation energy -0.113 eV/atom

---

SrLaCd2
Space group P4/mmm (No. 123), 4 atoms in the conventional cell
Cell: a = 5.609 Å, c = 3.920 Å
Sr ×1 at 0.5000 0.5000 0.0000
La ×1 at 0.0000 0.0000 0.0000
Cd ×2 at 0.0000 0.5000 0.5000
Volume 123.3 Å³ per formula unit, formation energy -0.311 eV/atom